# Relaxed crystal structure (calculated, ±0.05 eV/atom)

### Nd3Cu
Space group Imm2 (No. 44), 8 atoms in the conventional cell
Cell: a = 3.640 Å, b = 11.209 Å, c = 5.361 Å
Nd ×4 at 0.0000 0.7092 0.5029; neighbours 2 Cu at 2.97 Å, 11 Nd at 3.37–4.69 Å
Nd ×2 at 0.5000 0.0000 0.4991; neighbours 4 Cu at 3.22–3.26 Å, 10 Nd at 3.55–3.73 Å
Cu ×2 at 0.0000 0.0000 0.9938; neighbours 8 Nd at 2.97–3.26 Å
Volume 109.4 Å³ per formula unit, formation energy -0.037 eV/atom